# Relaxed crystal structures (calculated, ±5 kJ/mol per atom)

### Hf2TiIr
Space group P4/mmm (No. 123), 4 atoms in the conventional cell
Cell: a = 4.686 Å, c = 3.256 Å
Hf ×2 at 0.5000 0.0000 0.0000; neighbours 4 Ir at 2.85 Å, 4 Ti at 2.85 Å, 6 Hf at 3.26–3.31 Å
Ti ×1 at 0.0000 0.0000 0.5000; neighbours 8 Hf at 2.85 Å, 2 Ti at 3.26 Å, 4 Ir at 3.31 Å
Ir ×1 at 0.5000 0.5000 0.5000; neighbours 8 Hf at 2.85 Å, 2 Ir at 3.26 Å, 4 Ti at 3.31 Å
Volume 71.5 Å³ per formula unit, formation energy -175 kJ/mol
Same arrangement of atoms: Hf2VRh, Hf2MnTc, V2CrW, TiNbOs2

---

### TmHfIr2
Space group I4/mmm (No. 139), 8 atoms in the conventional cell
Cell: a = 4.527 Å, c = 6.984 Å
Tm ×2 at 0.5000 0.5000 0.5000; neighbours 8 Ir at 2.86 Å, 6 Hf at 3.20–3.49 Å, 12 Tm at 4.53–4.74 Å
Hf ×2 at 0.5000 0.5000 0.0000; neighbours 8 Ir at 2.86 Å, 6 Tm at 3.20–3.49 Å
Ir ×4 at 0.5000 0.0000 0.2500; neighbours 4 Hf at 2.86 Å, 4 Tm at 2.86 Å, 6 Ir at 3.20–3.49 Å
Volume 71.6 Å³ per formula unit, formation energy -338 kJ/mol

---

### K3Hf
Space group Pm-3m (No. 221), 4 atoms in the conventional cell
Cell: a = 5.788 Å
K ×3 at 0.0000 0.5000 0.5000; neighbours 8 K at 4.09 Å, 4 Hf at 4.09 Å
Hf ×1 at 0.0000 0.0000 0.0000; neighbours 12 K at 4.09 Å
Volume 193.9 Å³ per formula unit, formation energy 450 kJ/mol
Same arrangement of atoms: Sn3Bi, Pt3Bi, Yb3Cr, LiHo3

---

# Relaxed crystal structure (±0.05 eV per atom)

### K3Hf
Space group I4/mmm (No. 139), 8 atoms in the conventional cell
Cell: a = 5.801 Å, c = 11.557 Å
K ×4; neighbours 8 K at 4.09 Å, 4 Hf at 4.09 Å
K ×2; neighbours 8 K at 4.09 Å, 4 Hf at 4.10 Å
Hf ×2; neighbours 12 K at 4.09 Å
Volume 194.4 Å³ per formula unit, formation energy 4.63 eV per formula unit